# Mixtures of solids and their lowest-energy products at 0 K (calculated, machine-learned potential)

TbBr3 + Sc: no products of lower energy found
Ce2O3 + 3 Ca → 2 Ce + 3 CaO   -23 ± 4 kcal/mol
OsCl4 + WCl6: no products of lower energy found
22 Eu2S3 + 11 ZrS2 → 13 Eu3S4 + 8 ZrS3 + Eu5Zr3S12   -137 ± 20 kcal/mol

---

Si3N4 + 4 Al → 3 Si + 4 AlN   −414 ± 90 kJ/mol
PdBr2 + BeBr2: no products of lower energy found
CeO2 + Na2O → Na2CeO3   −71 ± 10 kJ/mol
9 GeF2 + WF6 → W + 3 Ge3F8   −166 ± 60 kJ/mol
ErF3 + AlF3: no products of lower energy found
BaF2 + Zn: no products of lower energy found

---

8 HI + 3 Pt -> 4 H2 + Pt3I8   -34 ± 20 kcal/mol
SiSe2 + USe3: no products of lower energy found
BaSe + Pt: no products of lower energy found
IrS2 + ReS2: no products of lower energy found
Lu2Te3 + Sm2Te3: no products of lower energy found
3 AgBr + Sc -> 3 Ag + ScBr3   -103 ± 3 kcal/mol
CoO + Tl: no products of lower energy found
ReSe2 + CdSe: no products of lower energy found
La2O3 + Eu2O3: no products of lower energy found
NdBr3 + 3 Li -> Nd + 3 LiBr   -46 ± 3 kcal/mol